# Relaxed crystal structure (calculated, ±0.04 eV/atom)

### AcMnO3
Space group Pm-3m (No. 221), 5 atoms in the conventional cell
Cell: a = 3.938 Å
Ac ×1; neighbours 12 O at 2.78 Å
Mn ×1; neighbours 6 O at 1.97 Å
O ×3; neighbours 2 Mn at 1.97 Å, 4 Ac at 2.78 Å
Volume 61.1 Å³ per formula unit, formation energy -2.999 eV/atom